Crystal structures of SF4 (computed, ±3 kJ/mol)

a) Fmm2, 72.2 Å³ per formula unit, relative energy 4.8 kJ/mol; a = 6.543 Å, b = 7.060 Å, c = 6.255 Å
   S: 4 F at 1.54–1.65 Å
   F: 1 S at 1.54–1.65 Å

b) P2_12_12_1, 73.0 Å³ per formula unit, relative energy 0.0 kJ/mol; a = 6.661 Å, b = 6.769 Å, c = 12.954 Å
   S: 4 F at 1.54–1.69 Å
   F: 1 S at 1.54–1.69 Å

* * *

Crystal structures of SF6 (±1.1 kcal/mol)

a) P-3m1, 87.2 Å³ per formula unit, relative energy 0.1 kcal/mol; a = 8.098 Å, c = 4.609 Å
   S: 6 F at 1.56 Å
   F: 1 S at 1.56 Å
b) P-1, 87.3 Å³ per formula unit, relative energy 0.0 kcal/mol; a = 4.734 Å, b = 7.940 Å, c = 8.001 Å, α = 61.1 °, β = 85.3 °, γ = 85.3 °
   S: 6 F at 1.56 Å
   F: 1 S at 1.56 Å
c) C2/m, 87.3 Å³ per formula unit, relative energy 0.0 kcal/mol; a = 13.723 Å, b = 8.108 Å, c = 4.728 Å, β = 95.4 °
   S: 6 F at 1.56 Å
   F: 1 S at 1.56 Å
d) Im-3m, 95.6 Å³ per formula unit, relative energy 0.9 kcal/mol; a = 5.760 Å
   S: 6 F at 1.56 Å
   F: 1 S at 1.56 Å

* * *

Mixtures of solids and their lowest-energy products at 0 K

SiF4 + U -> Si + UF4   -266 ± 11 kJ/mol
Na2Te + Sc2Te3: no products of lower energy found
Cs2Te + Al: no products of lower energy found
P2S5 + Yb2S3: no products of lower energy found
LiBr + BaBr2: no products of lower energy found
9 SnF4 + 4 Mo -> 4 MoF3 + 3 Sn3F8   -557 ± 80 kJ/mol

* * *

Crystal structures of NaMg3Si4O11F (±3 kcal/mol)

a) P-1, 242.2 Å³ per formula unit, energy above the lowest 92.2 kcal/mol; a = 8.926 Å, b = 9.914 Å, c = 11.354 Å, α = 101.9 °, β = 98.2 °, γ = 93.6 °
   Na: 6 to 7 O at 2.28–3.03 Å, 0 to 1 F at 2.32 Å
   Mg: 3 to 6 O at 1.88–2.57 Å, 0 to 1 F at 2.00 Å
   Si: 3 to 5 O at 1.56–1.91 Å, 0 to 1 F at 1.62–1.66 Å
   O: 1 to 2 Si at 1.56–1.91 Å, 0 to 2 Mg at 1.88–2.57 Å, 0 to 2 Na at 2.28–3.03 Å
   F: 1 Si at 1.62–1.66 Å, 0 to 1 Na at 2.32 Å, 0 to 1 Mg at 2.00 Å

b) P1, 219.1 Å³ per formula unit, energy above the lowest 0.0 kcal/mol; a = 5.249 Å, b = 9.597 Å, c = 10.107 Å, α = 61.9 °, β = 83.8 °, γ = 77.3 °
   Na: 7 to 8 O at 2.27–2.98 Å
   Mg: 0 to 2 F at 1.99–2.10 Å, 4 to 6 O at 1.96–2.35 Å
   Si: 4 O at 1.56–1.68 Å
   O: 1 to 2 Si at 1.56–1.68 Å, 0 to 2 Na at 2.27–2.98 Å, 0 to 3 Mg at 1.96–2.35 Å
   F: 3 Mg at 1.99–2.10 Å

* * *

Mixtures of solids and their lowest-energy products at 0 K

3 SiF4 + 4 Dy -> 3 Si + 4 DyF3
Formation energies (kcal/mol): SiF4 -395.5; Dy 0.0; Si 0.0; DyF3 -406.2.
ΔE = 3×(0.0) + 4×(-406.2) − 3×(-395.5) − 4×(0.0) ≈ -438 ± 9 kcal/mol

Er2Se3 + Gd2Se3: no products of lower energy found

CCl3 + YbCl3: no products of lower energy found

* * *

SiF4 + NbF5: no products of lower energy found
4 Al2O3 + 12 Sr ⟶ 3 SrAl2 + 6 SrO + Sr3Al2O6   -6.71 ± 0.6 eV
3 BeCl2 + 2 Nd ⟶ 3 Be + 2 NdCl3   -5.94 ± 0.2 eV
TcS2 + SrS: no products of lower energy found
EuBr2 + TiBr4: no products of lower energy found
3 GeS + 2 In ⟶ 3 Ge + In2S3   -1.87 ± 0.3 eV
RbF + Ir: no products of lower energy found
7 Ga2Se3 + 7 U ⟶ 5 Ga + 9 GaSe + U7Se12   -18.15 ± 1.5 eV
ThI4 + HoI3: no products of lower energy found
HoN + Gd: no products of lower energy found

* * *

Crystal structures of Na2SiF6 (±7 meV/atom)

A) P321, 111.5 Å³ per formula unit, relative energy 0 meV/atom; a = 8.814 Å, c = 4.973 Å
   Na (0.000, 0.290, 0.000): 6 F at 2.18–2.29 Å
   Na (0.000, 0.624, 0.500): 6 F at 2.28–2.39 Å
   Si (0.667, 0.333, 0.994): 6 F at 1.69 Å
   Si (0.000, 0.000, 0.500): 6 F at 1.68 Å
   F (0.741, 0.227, 0.189): 1 Si at 1.69 Å, 2 Na at 2.27–2.32 Å
   F (0.596, 0.442, 0.799): 1 Si at 1.69 Å, 2 Na at 2.28 Å
   F (0.085, 0.904, 0.307): 1 Si at 1.68 Å, 2 Na at 2.18–2.39 Å

B) P-3m1, 107.0 Å³ per formula unit, relative energy 57 meV/atom; a = 9.123 Å, c = 4.455 Å
   Na (0.343, 0.343, 0.000): 6 F at 2.25–2.32 Å
   Si (0.667, 0.333, 0.497): 6 F at 1.69 Å
   Si (0.000, 0.000, 0.000): 6 F at 1.69 Å
   F (0.579, 0.421, 0.715): 1 Si at 1.69 Å, 2 Na at 2.28 Å
   F (0.754, 0.246, 0.281): 1 Si at 1.69 Å, 2 Na at 2.32 Å
   F (0.088, 0.912, 0.211): 1 Si at 1.69 Å, 2 Na at 2.25 Å

* * *

Median bond lengths in relaxed crystals

bond: Si–F, Ge–F, Sn–F
neighbours: 4, 4, 4
average length, median (Å): 1.55, 1.68, 2.16
average length, middle 80% (Å): 1.55–1.55, 1.68–1.68, 2.14–2.25
crystals: 5, 5, 23
example: SiF4, GeN2F5, Sn5BF13

* * *

Mixtures of solids and their lowest-energy products at 0 K

SiF4 + Hg: no products of lower energy found
TbBr3 + TlBr3: no products of lower energy found
Na2Se + As2Se3 -> 2 NaAsSe2   -0.59 ± 0.2 eV
CoBr2 + AcBr3: no products of lower energy found

* * *

SiF4 + PdF2: no products of lower energy found
IrSe2 + Cr2Se3: no products of lower energy found
SiBr4 + LuBr3: no products of lower energy found
3 GeO2 + 4 Sc → 3 Ge + 2 Sc2O3   -21.82 ± 0.3 eV
BaCl2 + Re: no products of lower energy found
Eu2O3 + Fe: no products of lower energy found
AuBr3 + 3 Ag → Au + 3 AgBr   -2.51 ± 0.14 eV
FeS + CdS: no products of lower energy found